Crystal structures (calculated, from a machine-learned potential, ±1.2 kcal/mol per atom)

PrNdIr2
Space group Fm-3m (No. 225), 16 atoms in the conventional cell
Cell: a = 6.985 Å
Pr ×4 at 0.0000 0.0000 0.0000; neighbours 8 Ir at 3.02 Å, 6 Nd at 3.49 Å, 12 Pr at 4.94 Å
Nd ×4 at 0.0000 0.0000 0.5000; neighbours 8 Ir at 3.02 Å, 6 Pr at 3.49 Å, 12 Nd at 4.94 Å
Ir ×8 at 0.7500 0.2500 0.7500; neighbours 4 Nd at 3.02 Å, 4 Pr at 3.02 Å, 6 Ir at 3.49 Å
Volume 85.2 Å³ per formula unit, formation energy -53 kcal/mol

Li2CoBO4
Space group C222_1 (No. 20), 32 atoms in the conventional cell
Cell: a = 6.884 Å, b = 7.116 Å, c = 5.979 Å
Li ×4 at 0.8272 0.5000 0.5000; neighbours 4 O at 1.96 Å
Li ×4 at 0.0000 0.1942 0.7500; neighbours 4 O at 1.87–1.99 Å
Co ×4 at 0.0000 0.8174 0.7500; neighbours 4 O at 1.83–1.87 Å
B ×4 at 0.8167 0.5000 0.0000; neighbours 4 O at 1.48 Å
O ×8 at 0.6978 0.5071 0.2059; neighbours 1 B at 1.48 Å, 1 Co at 1.87 Å, 2 Li at 1.97–1.99 Å
O ×8 at 0.9462 0.3331 0.0087; neighbours 1 B at 1.49 Å, 1 Co at 1.83 Å, 2 Li at 1.87–1.96 Å
Volume 73.2 Å³ per formula unit, formation energy -386 kcal/mol

NaC2NO3
Space group P2_1/c (No. 14), 28 atoms in the conventional cell
Cell: a = 3.413 Å, b = 5.106 Å, c = 21.472 Å, β = 90.05 °
Na ×4 at 0.2887 0.7899 0.8068; neighbours 5 O at 2.32–2.43 Å, 1 N at 2.67 Å
C ×4 at 0.8497 0.8268 0.5629; neighbours 1 O at 1.16 Å, 1 N at 1.22 Å
C ×4 at 0.1487 0.8085 0.6632; neighbours 2 O at 1.24 Å, 1 N at 1.44 Å
N ×4 at 0.9538 0.9317 0.6112; neighbours 2 C at 1.22–1.44 Å, 1 Na at 2.67 Å
O ×4 at 0.7355 0.7507 0.5154; neighbours 1 C at 1.16 Å
O ×4 at 0.2253 0.9640 0.7065; neighbours 1 C at 1.25 Å, 3 Na at 2.34–2.43 Å
O ×4 at 0.2161 0.5701 0.6603; neighbours 1 C at 1.24 Å, 2 Na at 2.32–2.35 Å
Volume 93.5 Å³ per formula unit, formation energy -189 kcal/mol

In2Te3
Space group F-43m (No. 216), 180 atoms in the conventional cell
Cell: a = 18.393 Å
In ×48 at 0.4962 0.1708 0.6708; neighbours 4 Te at 2.72–2.83 Å
In ×24 at 0.5000 0.0000 0.1699; neighbours 4 Te at 2.82 Å
Te ×24 at 0.6009 0.7500 0.7500; neighbours 2 In at 2.72 Å
Te ×48 at 0.5963 0.9037 0.2406; neighbours 3 In at 2.82 Å
Te ×16 at 0.4257 0.9257 0.4257; neighbours 3 In at 2.83 Å
Te ×16 at 0.4057 0.0943 0.9057; neighbours 3 In at 2.82 Å
Te ×4 at 0.2500 0.2500 0.2500
Volume 172.8 Å³ per formula unit, formation energy -40 kcal/mol

Mg3Ta2Al18
Space group Fd-3m (No. 227), 184 atoms in the conventional cell, origin choice 2
Cell: a = 14.745 Å
Mg ×16 at 0.5000 0.7500 0.2500; neighbours 12 Al at 3.13 Å, 2 Mg at 3.19 Å
Mg ×8 at 0.3750 0.8750 0.3750; neighbours 4 Mg at 3.19 Å, 12 Al at 3.21 Å
Ta ×16 at 0.5000 0.2500 0.2500; neighbours 12 Al at 2.62–2.90 Å
Al ×48 at 0.8750 0.8750 0.2339; neighbours 2 Ta at 2.62 Å, 10 Al at 2.74–2.94 Å
Al ×96 at 0.1776 0.8096 0.3096; neighbours 8 Al at 2.73–3.02 Å, 1 Ta at 2.90 Å, 3 Mg at 3.13–3.21 Å
Volume 400.7 Å³ per formula unit, formation energy -79 kcal/mol

Zr3Cu
Space group Pm-3m (No. 221), 4 atoms in the conventional cell
Cell: a = 4.289 Å
Zr ×3 at 0.0000 0.0000 0.5000; neighbours 4 Cu at 3.03 Å, 14 Zr at 3.03–4.29 Å
Cu ×1 at 0.5000 0.5000 0.5000; neighbours 12 Zr at 3.03 Å
Volume 78.9 Å³ per formula unit, formation energy 8 kcal/mol

PrAg2
Space group Imma (No. 74), 12 atoms in the conventional cell
Cell: a = 4.789 Å, b = 6.968 Å, c = 8.178 Å
Pr ×4 at 0.5000 0.2500 0.9683; neighbours 12 Ag at 3.19–3.34 Å, 6 Pr at 3.52–4.79 Å
Ag ×8 at 0.0000 0.5382 0.8342; neighbours 4 Ag at 2.76–2.95 Å, 6 Pr at 3.19–3.34 Å
Volume 68.2 Å³ per formula unit, formation energy -17 kcal/mol

Na4Ni9O18
Space group P1 (No. 1), 31 atoms in the conventional cell
Cell: a = 7.005 Å, b = 7.018 Å, c = 7.447 Å, α = 90.90 °, β = 103.65 °, γ = 105.61 °
Na ×1 at 0.9035 0.8998 0.3024; neighbours 6 O at 2.35–2.57 Å
Na ×1 at 0.7981 0.7971 0.7015; neighbours 6 O at 2.27–2.58 Å
Na ×1 at 0.4139 0.4131 0.6305; neighbours 6 O at 2.27–2.61 Å
Na ×1 at 0.3260 0.3300 0.0304; neighbours 6 O at 2.34–2.53 Å
Ni ×1 at 0.4530 0.9429 0.1649; neighbours 6 O at 1.86–1.89 Å
Ni ×1 at 0.9969 0.4985 0.5047; neighbours 6 O at 1.85–1.90 Å
Ni ×1 at 0.3341 0.8299 0.4975; neighbours 6 O at 1.87–2.09 Å
Ni ×1 at 0.8839 0.3904 0.8357; neighbours 6 O at 1.84–2.04 Å
Ni ×1 at 0.7731 0.2844 0.1671; neighbours 6 O at 1.86–2.05 Å
Ni ×1 at 0.2254 0.7235 0.8329; neighbours 6 O at 1.84–1.89 Å
Ni ×1 at 0.6711 0.1649 0.5011; neighbours 6 O at 1.85–1.90 Å
Ni ×1 at 0.1115 0.6124 0.1669; neighbours 6 O at 1.86–2.06 Å
Ni ×1 at 0.5509 0.0558 0.8294; neighbours 6 O at 1.84–1.91 Å
O ×1 at 0.6838 0.0161 0.0685; neighbours 3 Ni at 1.87–1.89 Å, 1 Na at 2.35 Å
O ×1 at 0.5998 0.9035 0.4010; neighbours 3 Ni at 1.86–2.09 Å, 2 Na at 2.41–2.58 Å
O ×1 at 0.9948 0.6671 0.9262; neighbours 3 Ni at 1.86–1.93 Å, 1 Na at 2.27 Å
O ×1 at 0.8576 0.5451 0.2736; neighbours 3 Ni at 1.85–2.06 Å, 1 Na at 2.42 Å
O ×1 at 0.3692 0.6803 0.0648; neighbours 3 Ni at 1.86–2.06 Å, 1 Na at 2.40 Å
O ×1 at 0.7598 0.4348 0.5968; neighbours 3 Ni at 1.86–1.90 Å, 2 Na at 2.46–2.57 Å
O ×1 at 0.9140 0.2288 0.4271; neighbours 3 Ni at 1.85–2.05 Å, 1 Na at 2.45 Å
O ×1 at 0.2183 0.8794 0.2567; neighbours 3 Ni at 1.87 Å, 1 Na at 2.35 Å
O ×1 at 0.4602 0.7825 0.7372; neighbours 3 Ni at 1.87–1.91 Å, 2 Na at 2.42–2.61 Å
O ×1 at 0.5403 0.2094 0.2634; neighbours 3 Ni at 1.86–1.88 Å, 1 Na at 2.34 Å
O ×1 at 0.6154 0.3202 0.9070; neighbours 3 Ni at 1.84–2.05 Å, 2 Na at 2.41–2.43 Å
O ×1 at 0.2289 0.5596 0.4106; neighbours 3 Ni at 1.87–1.89 Å, 1 Na at 2.28 Å
O ×1 at 0.7859 0.1138 0.7418; neighbours 3 Ni at 1.86–1.93 Å, 1 Na at 2.27 Å
O ×1 at 0.0756 0.7637 0.5969; neighbours 3 Ni at 1.86–2.06 Å, 2 Na at 2.32–2.57 Å
O ×1 at 0.4300 0.0978 0.5863; neighbours 3 Ni at 1.87–1.89 Å, 1 Na at 2.27 Å
O ×1 at 0.0065 0.3470 0.0730; neighbours 3 Ni at 1.84–1.88 Å, 1 Na at 2.37 Å
O ×1 at 0.1446 0.4603 0.7435; neighbours 3 Ni at 1.84–2.04 Å, 2 Na at 2.34–2.53 Å
O ×1 at 0.3181 0.9925 0.9270; neighbours 3 Ni at 1.89 Å, 1 Na at 2.46 Å
Volume 341.4 Å³ per formula unit, formation energy -842 kcal/mol

---

Crystal structures (±5 kJ/mol per atom)

SrDy2Fe2O7
Space group P1 (No. 1), 12 atoms in the conventional cell
Cell: a = 3.872 Å, b = 3.884 Å, c = 10.305 Å, α = 79.31 °, β = 80.77 °, γ = 89.39 °
Sr ×1 at 0.6972 0.6866 0.6295; neighbours 9 O at 2.33–2.85 Å
Dy ×1 at 0.3086 0.3823 0.3640; neighbours 7 O at 2.27–2.88 Å
Dy ×1 at 0.6408 0.5143 0.9747; neighbours 7 O at 2.26–2.73 Å
Fe ×1 at 0.8704 0.9156 0.1989; neighbours 6 O at 1.93–2.11 Å
Fe ×1 at 0.1348 0.1019 0.7927; neighbours 6 O at 1.91–2.13 Å
O ×1 at 0.7835 0.6685 0.4022; neighbours 1 Fe at 2.11 Å, 2 Dy at 2.28–2.32 Å, 1 Sr at 2.33 Å
O ×1 at 0.2105 0.1876 0.5892; neighbours 1 Fe at 2.03 Å, 1 Dy at 2.27 Å, 4 Sr at 2.72–2.85 Å
O ×1 at 0.3411 0.9349 0.2358; neighbours 2 Fe at 1.93–2.03 Å, 2 Dy at 2.30–2.36 Å
O ×1 at 0.8117 0.4224 0.1820; neighbours 2 Fe at 1.96–1.97 Å, 3 Dy at 2.30–2.88 Å
O ×1 at 0.6194 0.0967 0.8102; neighbours 2 Fe at 1.91–1.97 Å, 2 Dy at 2.56 Å, 2 Sr at 2.65 Å
O ×1 at 0.1280 0.5896 0.8181; neighbours 2 Fe at 1.96 Å, 2 Dy at 2.26–2.73 Å, 2 Sr at 2.67–2.73 Å
O ×1 at 0.9540 0.9996 0.0028; neighbours 2 Fe at 1.96–2.13 Å, 2 Dy at 2.32–2.34 Å
Volume 150.3 Å³ per formula unit, formation energy -3211 kJ/mol

BaMo2TeO9
Space group Pca2_1 (No. 29), 104 atoms in the conventional cell
Cell: a = 14.822 Å, b = 5.636 Å, c = 17.589 Å
Ba ×4 at 0.3376 0.9762 0.7988; neighbours 11 O at 2.78–3.63 Å
Ba ×4 at 0.0909 0.4900 0.7373; neighbours 12 O at 2.75–3.57 Å
Te ×4 at 0.2896 0.8541 0.0741; neighbours 3 O at 1.91 Å
Te ×4 at 0.9657 0.3586 0.9610; neighbours 3 O at 1.90 Å
Mo ×4 at 0.2417 0.4861 0.9270; neighbours 6 O at 1.73–2.25 Å
Mo ×4 at 0.1629 0.4831 0.1497; neighbours 6 O at 1.74–2.27 Å
Mo ×4 at 0.0113 0.9940 0.1098; neighbours 6 O at 1.74–2.21 Å
Mo ×4 at 0.0886 0.9787 0.8869; neighbours 6 O at 1.74–2.29 Å
O ×4 at 0.1708 0.8346 0.9436; neighbours 2 Mo at 1.77–2.25 Å
O ×4 at 0.3442 0.7472 0.9469; neighbours 1 Te at 1.91 Å, 1 Mo at 2.14 Å, 1 Ba at 2.91 Å
O ×4 at 0.2378 0.5660 0.8305; neighbours 1 Mo at 1.76 Å, 2 Ba at 2.76–2.80 Å
O ×4 at 0.3240 0.2684 0.9274; neighbours 1 Mo at 1.73 Å, 1 Ba at 2.80 Å
O ×4 at 0.1490 0.0533 0.8048; neighbours 1 Mo at 1.75 Å, 3 Ba at 2.83–3.50 Å
O ×4 at 0.0188 0.7487 0.8578; neighbours 1 Mo at 1.74 Å, 2 Ba at 2.79–3.27 Å
O ×4 at 0.9943 0.2456 0.8616; neighbours 1 Te at 1.91 Å, 1 Mo at 2.10 Å, 2 Ba at 2.86–2.95 Å
O ×4 at 0.1401 0.3256 0.9383; neighbours 2 Mo at 1.77–2.29 Å
O ×4 at 0.2430 0.5504 0.0469; neighbours 1 Te at 1.91 Å, 2 Mo at 2.14–2.20 Å
O ×4 at 0.4096 0.7408 0.0892; neighbours 1 Te at 1.91 Å, 1 Mo at 2.15 Å, 1 Ba at 2.96 Å
O ×4 at 0.2587 0.7479 0.1740; neighbours 1 Te at 1.91 Å, 1 Mo at 2.10 Å, 2 Ba at 2.88–2.92 Å
O ×4 at 0.0985 0.5589 0.2292; neighbours 1 Mo at 1.75 Å, 3 Ba at 2.82–3.63 Å
O ×4 at 0.0840 0.3318 0.0915; neighbours 2 Mo at 1.77–2.21 Å
O ×4 at 0.2331 0.2593 0.1829; neighbours 1 Mo at 1.74 Å, 2 Ba at 2.79–3.07 Å
O ×4 at 0.0150 0.0711 0.2062; neighbours 1 Mo at 1.75 Å, 3 Ba at 2.78–3.57 Å
O ×4 at 0.9260 0.7828 0.1082; neighbours 1 Mo at 1.74 Å, 1 Ba at 2.75 Å
O ×4 at 0.1112 0.8261 0.0980; neighbours 2 Mo at 1.77–2.27 Å
O ×4 at 0.0090 0.0526 0.9890; neighbours 1 Te at 1.90 Å, 2 Mo at 2.15–2.19 Å
Volume 183.7 Å³ per formula unit, formation energy -2664 kJ/mol

Y5Si2Sb2
Space group Cmce (No. 64), 36 atoms in the conventional cell
Cell: a = 14.986 Å, b = 7.795 Å, c = 7.812 Å
Y ×16 at 0.1271 0.1656 0.6654; neighbours 3 Si at 2.93–3.02 Å, 3 Sb at 3.11–3.14 Å, 10 Y at 3.48–4.69 Å
Y ×4 at 0.0000 0.0000 0.0000; neighbours 4 Si at 3.04–3.06 Å, 2 Sb at 3.07 Å, 8 Y at 3.48 Å
Si ×8 at 0.0000 0.3669 0.8680; neighbours 8 Y at 2.93–3.06 Å
Sb ×8 at 0.2052 0.0000 0.0000; neighbours 7 Y at 3.07–3.14 Å
Volume 228.1 Å³ per formula unit, formation energy -936 kJ/mol